## Crystal structures (calculated, ±3 kJ/mol per atom)

KYbI3
Space group Cmcm (No. 63), 20 atoms in the conventional cell
Cell: a = 4.531 Å, b = 15.026 Å, c = 11.545 Å
K ×4 at 0.0000 0.2493 0.2500
Yb ×4 at 0.0000 0.5000 0.0000
I ×8 at 0.5000 0.3623 0.0579
I ×4 at 0.5000 0.0747 0.2500
Volume 196.5 Å³ per formula unit, formation energy -850 kJ/mol

---

KZr12I28
Space group Cm (No. 8), 328 atoms in the conventional cell
Cell: a = 14.198 Å, b = 15.910 Å, c = 51.860 Å, β = 90.22 °
K: neighbours 5 to 12 I at 3.07–4.43 Å
Zr: neighbours 4 to 5 I at 2.78–3.92 Å
I: neighbours 1 to 3 Zr at 2.78–3.92 Å, 0 to 2 K at 3.07–4.43 Å
Volume 1464.4 Å³ per formula unit, formation energy -3704 kJ/mol

---

LaI
Space group P6_3/mmc (No. 194), 4 atoms in the conventional cell
Cell: a = 3.914 Å, c = 9.601 Å
La ×2 at 0.0000 0.0000 0.5000
I ×2 at 0.6667 0.3333 0.7500
Volume 63.7 Å³ per formula unit, formation energy -242 kJ/mol

---

LaI2
Space group I4/mmm (No. 139), 6 atoms in the conventional cell
Cell: a = 3.900 Å, c = 13.735 Å
La ×2 at 0.5000 0.5000 0.5000
I ×4 at 0.0000 0.0000 0.6372
Volume 104.4 Å³ per formula unit, formation energy -469 kJ/mol

---

MgLaI5
Space group Cmcm (No. 63), 28 atoms in the conventional cell
Cell: a = 4.288 Å, b = 14.188 Å, c = 17.132 Å
La ×4 at 0.0000 0.4835 0.2500
Mg ×4 at 0.5000 0.5000 0.0000
I ×8 at 0.0000 0.1048 0.1432
I ×8 at 0.0000 0.3852 0.0654
I ×4 at 0.0000 0.1783 0.7500
Volume 260.6 Å³ per formula unit, formation energy -1027 kJ/mol

---

MgLa2I8
Space group C2/c (No. 15), 44 atoms in the conventional cell
Cell: a = 15.626 Å, b = 9.490 Å, c = 13.091 Å, β = 113.42 °
La ×8 at 0.2765 0.2645 0.8131
Mg ×4 at 0.5000 0.4933 0.7500
I ×8 at 0.6237 0.9704 0.6398
I ×8 at 0.1169 0.0605 0.6278
I ×8 at 0.6311 0.2845 0.8633
I ×8 at 0.6156 0.7321 0.9080
Volume 445.4 Å³ per formula unit, formation energy -1620 kJ/mol


## Crystal structures (±0.7 kcal/mol per atom)

MgLaI5
Space group P2_1/c (No. 14), 28 atoms in the conventional cell
Cell: a = 10.797 Å, b = 11.775 Å, c = 12.034 Å, β = 101.25 °
La ×4 at 0.5009 0.2505 0.2490; neighbours 6 I at 3.13–3.16 Å
Mg ×4 at 0.8687 0.5011 0.3864; neighbours 4 I at 2.71–2.75 Å
I ×4 at 0.7955 0.2939 0.2940; neighbours 1 Mg at 2.73 Å, 1 La at 3.16 Å
I ×4 at 0.7940 0.7088 0.2959; neighbours 1 Mg at 2.73 Å, 1 La at 3.16 Å
I ×4 at 0.4976 0.8288 0.5009; neighbours 2 La at 3.15 Å
I ×4 at 0.5296 0.0000 0.1703; neighbours 2 La at 3.13 Å
I ×4 at 0.1233 0.5013 0.3867; neighbours 2 Mg at 2.71–2.75 Å
Volume 375.1 Å³ per formula unit, formation energy -224 kcal/mol

MgLaI5
Space group P2_1/c (No. 14), 28 atoms in the conventional cell
Cell: a = 7.932 Å, b = 14.598 Å, c = 11.831 Å, β = 111.31 °
La ×4 at 0.9709 0.2595 0.3735; neighbours 6 I at 3.11–3.21 Å
Mg ×4 at 0.6146 0.9662 0.2736; neighbours 4 I at 2.71–2.75 Å
I ×4 at 0.2560 0.9352 0.2271; neighbours 1 Mg at 2.73 Å, 1 La at 3.11 Å
I ×4 at 0.9947 0.1795 0.1333; neighbours 2 La at 3.14 Å
I ×4 at 0.3994 0.6531 0.1992; neighbours 1 Mg at 2.75 Å, 1 La at 3.15 Å
I ×4 at 0.2123 0.0901 0.4942; neighbours 1 Mg at 2.71 Å, 1 La at 3.14 Å
I ×4 at 0.3067 0.3942 0.4124; neighbours 1 Mg at 2.71 Å, 1 La at 3.21 Å
Volume 319.1 Å³ per formula unit, formation energy -227 kcal/mol

LaNdI4
Space group C2/c (No. 15), 24 atoms in the conventional cell
Cell: a = 10.151 Å, b = 14.657 Å, c = 7.398 Å, β = 124.36 °
La ×4 at 0.5000 0.9999 0.2500; neighbours 8 I at 3.28–3.38 Å
Nd ×4 at 0.0000 0.8653 0.7500; neighbours 8 I at 3.33–3.46 Å
I ×8 at 0.6211 0.8216 0.5899; neighbours 2 La at 3.34–3.38 Å, 2 Nd at 3.39–3.44 Å
I ×8 at 0.6941 0.5624 0.7658; neighbours 2 La at 3.28–3.30 Å, 2 Nd at 3.33–3.46 Å
Volume 227.1 Å³ per formula unit, formation energy -218 kcal/mol

Ni2La2I
Space group P-6m2 (No. 187), 5 atoms in the conventional cell
Cell: a = 4.123 Å, c = 8.744 Å
La ×2 at 0.6667 0.3333 0.7121; neighbours 6 Ni at 3.02 Å, 3 I at 3.46 Å
Ni ×1 at 0.0000 0.0000 0.5000; neighbours 3 Ni at 2.38 Å, 6 La at 3.02 Å
Ni ×1 at 0.3333 0.6667 0.5000; neighbours 3 Ni at 2.38 Å, 6 La at 3.02 Å
I ×1 at 0.3333 0.6667 0.0000; neighbours 6 La at 3.46 Å
Volume 128.7 Å³ per formula unit, formation energy -88 kcal/mol

Ni2La2I
Space group P6_3/mmc (No. 194), 10 atoms in the conventional cell
Cell: a = 4.123 Å, c = 17.496 Å
La ×4 at 0.0000 0.0000 0.6060; neighbours 6 Ni at 3.02 Å, 3 I at 3.47 Å
Ni ×4 at 0.6667 0.3333 0.0002; neighbours 3 Ni at 2.38 Å, 6 La at 3.02 Å
I ×2 at 0.6667 0.3333 0.7500; neighbours 6 La at 3.47 Å
Volume 128.8 Å³ per formula unit, formation energy -88 kcal/mol

La7I3O18
Space group P-3 (No. 147), 56 atoms in the conventional cell
Cell: a = 15.343 Å, c = 4.550 Å
La ×6 at 0.0863 0.8832 0.7482; neighbours 8 O at 2.36–2.96 Å
La ×6 at 0.4741 0.3386 0.8033; neighbours 8 O at 2.40–2.63 Å, 1 I at 3.27 Å
La ×2 at 0.3333 0.6667 0.6975; neighbours 12 O at 2.48–2.82 Å
I ×6 at 0.4255 0.1069 0.8781; neighbours 1 O at 2.04 Å, 1 La at 3.27 Å
O ×6 at 0.5620 0.2339 0.8172; neighbours 1 I at 2.04 Å, 4 La at 2.56–2.82 Å
O ×6 at 0.2981 0.2610 0.9665; neighbours 1 O at 1.50 Å, 3 La at 2.46–2.66 Å
O ×6 at 0.1521 0.0602 0.7497; neighbours 4 La at 2.36–2.51 Å
O ×6 at 0.3036 0.2654 0.6374; neighbours 1 O at 1.50 Å, 3 La at 2.40–2.96 Å
O ×6 at 0.4010 0.8615 0.6913; neighbours 1 O at 1.51 Å, 3 La at 2.45–2.63 Å
O ×6 at 0.2876 0.8007 0.6920; neighbours 1 O at 1.51 Å, 3 La at 2.43–2.48 Å
Volume 463.8 Å³ per formula unit, formation energy -1462 kcal/mol

LaIO
Space group P4/nmm (No. 129), 6 atoms in the conventional cell, origin choice 2
Cell: a = 4.133 Å, c = 9.086 Å
La ×2 at 0.2500 0.2500 0.8691; neighbours 4 O at 2.38 Å, 5 I at 3.46–4.23 Å
I ×2 at 0.7500 0.7500 0.6652; neighbours 5 La at 3.46–4.23 Å
O ×2 at 0.2500 0.7500 0.0000; neighbours 4 La at 2.38 Å
Volume 77.6 Å³ per formula unit, formation energy -213 kcal/mol

LaI3O9
Space group P1 (No. 1), 26 atoms in the conventional cell
Cell: a = 6.642 Å, b = 7.469 Å, c = 8.573 Å, α = 97.42 °, β = 91.42 °, γ = 92.85 °
La ×1 at 0.0308 0.5614 0.6480; neighbours 10 O at 2.45–3.21 Å
La ×1 at 0.3946 0.9304 0.3338; neighbours 9 O at 2.43–2.88 Å
I ×1 at 0.5235 0.7564 0.8304; neighbours 3 O at 1.85–2.40 Å
I ×1 at 0.5480 0.2372 0.8405; neighbours 1 O at 2.03 Å
I ×1 at 0.8445 0.7432 0.1799; neighbours 3 O at 1.79–2.07 Å
I ×1 at 0.0683 0.3386 0.0532; neighbours 2 O at 2.10–2.38 Å
I ×1 at 0.9746 0.0388 0.6721; neighbours 4 O at 1.80–2.17 Å
I ×1 at 0.4166 0.4405 0.3477; neighbours 4 O at 1.80–2.29 Å
O ×1 at 0.7476 0.6984 0.5214; neighbours 1 O at 1.44 Å, 1 La at 2.48 Å
O ×1 at 0.7614 0.3388 0.4717; neighbours 1 O at 1.31 Å, 1 La at 2.68 Å
O ×1 at 0.3204 0.7200 0.5301; neighbours 1 O at 1.47 Å, 2 La at 2.49–2.51 Å
O ×1 at 0.2634 0.3211 0.5507; neighbours 1 O at 1.44 Å, 1 I at 2.29 Å, 1 La at 2.50 Å
O ×1 at 0.7605 0.8238 0.4081; neighbours 1 O at 1.44 Å, 1 I at 2.07 Å, 1 La at 2.68 Å
O ×1 at 0.7071 0.1728 0.4945; neighbours 1 O at 1.31 Å, 1 La at 2.88 Å
O ×1 at 0.1299 0.7846 0.4743; neighbours 1 O at 1.47 Å, 2 La at 2.45 Å
O ×1 at 0.2000 0.1330 0.5185; neighbours 1 O at 1.44 Å, 1 I at 2.17 Å, 1 La at 2.48 Å
O ×1 at 0.1369 0.4502 0.2866; neighbours 2 I at 1.93–2.10 Å, 1 La at 3.21 Å
O ×1 at 0.7316 0.0259 0.8175; neighbours 3 I at 2.03–2.40 Å
O ×1 at 0.3517 0.5535 0.8290; neighbours 1 I at 1.85 Å, 1 La at 2.61 Å
O ×1 at 0.7662 0.6577 0.8764; neighbours 1 I at 1.86 Å, 1 La at 2.72 Å
O ×1 at 0.0829 0.8628 0.1636; neighbours 1 I at 1.80 Å, 1 La at 2.50 Å
O ×1 at 0.6801 0.9167 0.1406; neighbours 1 I at 1.79 Å, 1 La at 2.55 Å
O ×1 at 0.1141 0.9051 0.7934; neighbours 1 I at 1.80 Å, 1 La at 2.73 Å
O ×1 at 0.0136 0.2700 0.7761; neighbours 2 I at 1.84–2.38 Å, 1 La at 2.56 Å
O ×1 at 0.4933 0.5977 0.2060; neighbours 1 I at 1.86 Å, 1 La at 2.70 Å
O ×1 at 0.4383 0.2212 0.2358; neighbours 1 I at 1.80 Å, 1 La at 2.43 Å
Volume 210.5 Å³ per formula unit, formation energy -211 kcal/mol